Solid-state reactions, energies at 0 K (calculated)

4 GaCl3 + Hf3N4 -> 4 GaN + 3 HfCl4   -62 ± 18 kcal/mol
2 LiF + Ag2Se -> Li2Se + 2 AgF   108 ± 5 kcal/mol
2 AgI + ZnF2 -> 2 AgF + ZnI2   65 ± 1.2 kcal/mol


GaCl3 + NdI3 = GaI3 + NdCl3
Formation energies (kcal/mol): GaCl3 -125; NdI3 -142; GaI3 -54; NdCl3 -248.
ΔE = 1×(-54) + 1×(-248) − 1×(-125) − 1×(-142) = -35 ± 1.3 kcal/mol

3 BeBr2 + 2 LaCl3 = 3 BeCl2 + 2 LaBr3
Formation energies (kcal/mol): BeBr2 -84.7; LaCl3 -257.1; BeCl2 -119.7; LaBr3 -211.5.
ΔE = 3×(-119.7) + 2×(-211.5) − 3×(-84.7) − 2×(-257.1) ≈ -14 ± 3 kcal/mol

4 ScN + 3 HfSe2 = 2 Sc2Se3 + Hf3N4
Formation energies (kcal/mol): ScN -98.5; HfSe2 -106.2; Sc2Se3 -227.1; Hf3N4 -284.7.
ΔE = 2×(-227.1) + 1×(-284.7) − 4×(-98.5) − 3×(-106.2) ≈ -26 ± 13 kcal/mol


Relaxed crystal structures (±5 kJ/mol per atom)

### GaH9C3PCl3O
Space group Cc (No. 9), 72 atoms in the conventional cell
Cell: a = 8.102 Å, b = 10.108 Å, c = 12.326 Å, β = 106.04 °
Ga ×4 at 0.2899 0.7505 0.5179; neighbours 1 O at 1.84 Å, 3 Cl at 2.16 Å
P ×4 at 0.4805 0.7546 0.3211; neighbours 1 O at 1.53 Å, 3 C at 1.78 Å
H ×4 at 0.7221 0.8571 0.4467; neighbours 1 C at 1.09 Å
H ×4 at 0.7673 0.8050 0.3204; neighbours 1 C at 1.09 Å
H ×4 at 0.2605 0.1864 0.4257; neighbours 1 C at 1.09 Å
H ×4 at 0.2584 0.8964 0.2176; neighbours 1 C at 1.09 Å
H ×4 at 0.4622 0.9388 0.1997; neighbours 1 C at 1.09 Å
H ×4 at 0.4125 0.9824 0.3266; neighbours 1 C at 1.09 Å
H ×4 at 0.5072 0.5403 0.2493; neighbours 1 C at 1.09 Å
H ×4 at 0.5107 0.6658 0.1482; neighbours 1 C at 1.09 Å
H ×4 at 0.8134 0.1198 0.1748; neighbours 1 C at 1.09 Å
C ×4 at 0.7042 0.7777 0.3847; neighbours 3 H at 1.09 Å, 1 P at 1.78 Å
C ×4 at 0.3943 0.9080 0.2604; neighbours 3 H at 1.09 Å, 1 P at 1.78 Å
C ×4 at 0.4507 0.6336 0.2127; neighbours 3 H at 1.09 Å, 1 P at 1.78 Å
Cl ×4 at 0.1508 0.9341 0.4735; neighbours 1 Ga at 2.16 Å
Cl ×4 at 0.6153 0.0914 0.5287; neighbours 1 Ga at 2.17 Å
Cl ×4 at 0.4865 0.7674 0.6771; neighbours 1 Ga at 2.17 Å
O ×4 at 0.3912 0.7036 0.4074; neighbours 1 P at 1.53 Å, 1 Ga at 1.84 Å
Volume 242.5 Å³ per formula unit, formation energy -1226 kJ/mol

### GaH11C3PCl
Space group P2_1/m (No. 11), 34 atoms in the conventional cell
Cell: a = 6.100 Å, b = 9.547 Å, c = 7.231 Å, β = 114.82 °
Ga ×2 at 0.0709 0.2500 0.3672; neighbours 2 H at 1.56 Å, 1 Cl at 2.27 Å, 1 P at 2.39 Å
P ×2 at 0.3466 0.2500 0.7190; neighbours 3 C at 1.80 Å, 1 Ga at 2.39 Å
H ×4 at 0.4341 0.4964 0.7600; neighbours 1 C at 1.09 Å
H ×4 at 0.0842 0.3934 0.2703; neighbours 1 Ga at 1.56 Å
H ×4 at 0.6640 0.3957 0.9530; neighbours 1 C at 1.09 Å
H ×4 at 0.6468 0.4031 0.7008; neighbours 1 C at 1.09 Å
H ×4 at 0.0772 0.3432 0.8528; neighbours 1 C at 1.09 Å
H ×2 at 0.3238 0.2500 0.0426; neighbours 1 C at 1.09 Å
C ×4 at 0.5422 0.4011 0.7914; neighbours 3 H at 1.09 Å, 1 P at 1.80 Å
C ×2 at 0.1918 0.2500 0.8840; neighbours 3 H at 1.09 Å, 1 P at 1.81 Å
Cl ×2 at 0.7161 0.2500 0.3996; neighbours 1 Ga at 2.27 Å
Volume 191.1 Å³ per formula unit, formation energy -447 kJ/mol

### GaH30Si4C10Cl
Space group P2_1/c (No. 14), 184 atoms in the conventional cell
Cell: a = 8.981 Å, b = 13.863 Å, c = 17.447 Å, β = 120.88 °
Ga ×4 at 0.3424 0.0888 0.9537; neighbours 1 C at 1.95 Å, 1 Si at 2.39 Å, 2 Cl at 2.40 Å
Si ×4 at 0.3788 0.3334 0.2515; neighbours 3 C at 1.87 Å, 1 Si at 2.35 Å
Si ×4 at 0.6416 0.1952 0.4722; neighbours 3 C at 1.88 Å, 1 Si at 2.34 Å
Si ×4 at 0.3821 0.2780 0.3794; neighbours 3 Si at 2.34 Å, 1 Ga at 2.39 Å
Si ×4 at 0.8613 0.8202 0.6610; neighbours 3 C at 1.88 Å, 1 Si at 2.35 Å
H ×4 at 0.9707 0.5866 0.0795; neighbours 1 C at 1.09 Å
H ×4 at 0.9527 0.2649 0.0615; neighbours 1 C at 1.09 Å
H ×4 at 0.1270 0.3052 0.9778; neighbours 1 C at 1.09 Å
H ×4 at 0.7564 0.6892 0.3464; neighbours 1 C at 1.09 Å
H ×4 at 0.0361 0.4632 0.4086; neighbours 1 C at 1.09 Å
H ×4 at 0.1866 0.9920 0.0163; neighbours 1 C at 1.09 Å
H ×4 at 0.5897 0.4686 0.3190; neighbours 1 C at 1.09 Å
H ×4 at 0.5288 0.8227 0.7840; neighbours 1 C at 1.09 Å
H ×4 at 0.3730 0.2446 0.6229; neighbours 1 C at 1.09 Å
H ×4 at 0.1784 0.7082 0.2423; neighbours 1 C at 1.09 Å
H ×4 at 0.7032 0.1364 0.3562; neighbours 1 C at 1.09 Å
H ×4 at 0.4325 0.9458 0.6310; neighbours 1 C at 1.09 Å
H ×4 at 0.2577 0.4046 0.9862; neighbours 1 C at 1.09 Å
H ×4 at 0.7932 0.5161 0.7831; neighbours 1 C at 1.09 Å
H ×4 at 0.1104 0.0984 0.2052; neighbours 1 C at 1.09 Å
H ×4 at 0.6975 0.3593 0.3254; neighbours 1 C at 1.09 Å
H ×4 at 0.8351 0.9253 0.3822; neighbours 1 C at 1.09 Å
H ×4 at 0.7542 0.4065 0.1071; neighbours 1 C at 1.09 Å
H ×4 at 0.8452 0.1838 0.9713; neighbours 1 C at 1.09 Å
H ×4 at 0.0824 0.7283 0.7931; neighbours 1 C at 1.09 Å
H ×4 at 0.4151 0.9217 0.2767; neighbours 1 C at 1.09 Å
H ×4 at 0.1230 0.3854 0.5025; neighbours 1 C at 1.09 Å
H ×4 at 0.2511 0.4676 0.8023; neighbours 1 C at 1.09 Å
H ×4 at 0.6054 0.1787 0.6045; neighbours 1 C at 1.09 Å
H ×4 at 0.4705 0.5749 0.9641; neighbours 1 C at 1.09 Å
H ×4 at 0.0246 0.0264 0.2568; neighbours 1 C at 1.09 Å
H ×4 at 0.9323 0.8827 0.3225; neighbours 1 C at 1.09 Å
H ×4 at 0.7913 0.4407 0.9498; neighbours 1 C at 1.09 Å
H ×4 at 0.8278 0.3311 0.5669; neighbours 1 C at 1.09 Å
H ×4 at 0.9337 0.1827 0.8053; neighbours 1 C at 1.09 Å
C ×4 at 0.6779 0.3973 0.9049; neighbours 3 H at 1.09 Å, 1 Si at 1.88 Å
C ×4 at 0.1397 0.3651 0.9408; neighbours 3 H at 1.09 Å, 1 Si at 1.88 Å
C ×4 at 0.8477 0.9458 0.0277; neighbours 3 H at 1.09 Å, 1 Ga at 1.95 Å
C ×4 at 0.9346 0.2486 0.7712; neighbours 3 H at 1.09 Å, 1 Si at 1.88 Å
C ×4 at 0.1858 0.0863 0.6846; neighbours 3 H at 1.09 Å, 1 Si at 1.88 Å
C ×4 at 0.3654 0.2286 0.1798; neighbours 3 H at 1.09 Å, 1 Si at 1.88 Å
C ×4 at 0.6309 0.1299 0.5634; neighbours 3 H at 1.09 Å, 1 Si at 1.88 Å
C ×4 at 0.5819 0.0976 0.7832; neighbours 3 H at 1.09 Å, 1 Si at 1.87 Å
C ×4 at 0.8344 0.2777 0.5229; neighbours 3 H at 1.09 Å, 1 Si at 1.88 Å
C ×4 at 0.1316 0.4256 0.7696; neighbours 3 H at 1.09 Å, 1 Si at 1.88 Å
Cl ×4 at 0.4030 0.9400 0.9029; neighbours 2 Ga at 2.40 Å
Volume 466.0 Å³ per formula unit, formation energy -1038 kJ/mol

### GaC2NCl4
Space group Pnma (No. 62), 32 atoms in the conventional cell
Cell: a = 11.584 Å, b = 6.679 Å, c = 9.692 Å
Ga ×4 at 0.5636 0.2500 0.2594; neighbours 4 Cl at 2.10–2.29 Å
C ×4 at 0.5831 0.2500 0.8228; neighbours 1 N at 1.18 Å
C ×4 at 0.7287 0.2500 0.0194; neighbours 1 N at 1.37 Å, 2 Cl at 2.03 Å
N ×4 at 0.6428 0.2500 0.9218; neighbours 2 C at 1.18–1.37 Å
Cl ×4 at 0.3996 0.2500 0.1646; neighbours 1 Ga at 2.11 Å
Cl ×8 at 0.6772 0.0238 0.1443; neighbours 1 C at 2.03 Å, 1 Ga at 2.29 Å
Cl ×4 at 0.5933 0.2500 0.4730; neighbours 1 Ga at 2.10 Å
Volume 187.5 Å³ per formula unit, formation energy 29 kJ/mol


Solid-state reactions, energies at 0 K

2 GaCl3 + La2O3 ⟶ Ga2O3 + 2 LaCl3   -99 ± 5 kcal/mol
2 KCl + Rb2S ⟶ K2S + 2 RbCl   -2 ± 4 kcal/mol